## NaMg6Zr polymorphs (calculated, ±5 kJ/mol)

1) P-6m2, 185.6 Å³ per formula unit, relative energy 0.0 kJ/mol; a = 6.482 Å, c = 5.100 Å
   Na (0.667, 0.333, 0.000): 12 Mg at 3.19–3.24 Å
   Mg (0.496, 0.504, 0.500): 8 Mg at 3.16–3.32 Å, 2 Na at 3.19 Å, 2 Zr at 3.24 Å
   Mg (0.162, 0.838, 0.000): 2 Zr at 3.13 Å, 8 Mg at 3.15–3.33 Å, 2 Na at 3.24 Å
   Zr (0.000, 0.000, 0.500): 12 Mg at 3.13–3.24 Å
2) P4/mmm, 187.2 Å³ per formula unit, relative energy 4.4 kJ/mol; a = 6.464 Å, c = 4.480 Å
   Na (0.000, 0.000, 0.500): 12 Mg at 3.23–3.28 Å
   Mg (0.500, 0.000, 0.500): 8 Mg at 3.20 Å, 2 Zr at 3.23 Å, 2 Na at 3.23 Å
   Mg (0.261, 0.739, 0.000): 8 Mg at 3.08–3.38 Å, 2 Zr at 3.13 Å, 2 Na at 3.28 Å
   Zr (0.500, 0.500, 0.500): 12 Mg at 3.13–3.23 Å